Mg14XHf in Amm2 (No. 38): X = Y, Zr, Nb, Mo and Cd (computed, machine-learned potential, ±0.05 eV/atom)

compound,a (Å),b (Å),c (Å),formation energy from the elements (eV/atom)
Mg14YHf,10.319,6.435,11.233,0.044
Mg14ZrHf,10.232,6.208,11.311,0.058
Mg14NbHf,10.180,6.114,11.225,0.100
Mg14MoHf,10.141,6.066,11.140,0.124
Mg14CdHf,10.131,6.322,11.062,0.022

Mg6HfT in Amm2 (No. 38): T = V, Cr, Mn and Fe

compound,a (Å),b (Å),c (Å),volume per formula unit (Å³),T–Mg distance (Å),formation energy (eV/atom)
Mg6HfV,5.014,6.111,11.045,169.2,3.02,0.232
Mg6HfCr,4.993,6.135,11.052,169.3,3.03,0.217
Mg6HfMn,4.989,6.166,11.084,170.5,3.05,0.140
Mg6HfFe,4.935,5.931,11.155,163.3,2.96,0.211

Mg14HfJ in P-6m2 (No. 187): J = V, Cr, Mn, Fe, Co, Ni and Zn (±5 kJ/mol per atom)

| compound | a (Å) | c (Å) | volume per formula unit (Å³) | J–Mg distance (Å) | formation energy (kJ/mol) |
| --- | --- | --- | --- | --- | --- |
| Mg14HfV | 6.338 | 10.034 | 349.1 | 3.04 | 194 |
| Mg14HfCr | 6.339 | 10.070 | 350.4 | 3.06 | 163 |
| Mg14HfMn | 6.344 | 10.079 | 351.2 | 3.07 | 107 |
| Mg14HfFe | 6.308 | 9.979 | 343.9 | 3.00 | 177 |
| Mg14HfCo | 6.292 | 9.930 | 340.5 | 2.95 | 156 |
| Mg14HfNi | 6.276 | 9.925 | 338.6 | 2.93 | 98 |
| Mg14HfZn | 6.336 | 10.048 | 349.3 | 3.05 | 57 |